# Crystal structures of Li2TeO3 (calculated, ±0.9 kcal/mol)

a) P-1, 80.4 Å³ per formula unit, energy above the lowest 0.0 kcal/mol; a = 5.041 Å, b = 5.361 Å, c = 7.003 Å, α = 74.2 °, β = 84.3 °, γ = 62.1 °
   Li (0.025, 0.367, 0.864): 4 O at 1.92–2.00 Å
   Li (0.340, 0.735, 0.867): 4 O at 1.92–1.97 Å
   Te (0.681, 0.121, 0.679): 3 O at 1.85 Å
   O (0.678, 0.897, 0.277): 1 Te at 1.85 Å, 2 Li at 1.92 Å
   O (0.643, 0.359, 0.841): 1 Te at 1.86 Å, 3 Li at 1.92–1.97 Å
   O (0.058, 0.237, 0.160): 1 Te at 1.86 Å, 3 Li at 1.92–2.00 Å
b) C2/m, 91.3 Å³ per formula unit, energy above the lowest 1.6 kcal/mol; a = 5.113 Å, b = 9.416 Å, c = 7.613 Å, β = 94.7 °
   Li (0.298, 0.343, 0.881): 4 O at 1.90–1.99 Å
   Te (0.269, 0.000, 0.716): 3 O at 1.85 Å
   O (0.175, 0.150, 0.856): 1 Te at 1.86 Å, 3 Li at 1.92–1.99 Å
   O (0.129, 0.500, 0.763): 1 Te at 1.85 Å, 2 Li at 1.90 Å
c) C2/c, 80.3 Å³ per formula unit, energy above the lowest 0.0 kcal/mol; a = 5.044 Å, b = 9.470 Å, c = 13.519 Å, β = 95.7 °
   Li (0.793, 0.252, 0.681): 4 O at 1.92–1.98 Å
   Li (0.207, 0.063, 0.316): 4 O at 1.92–1.98 Å
   Te (0.259, 0.095, 0.589): 3 O at 1.85 Å
   O (0.627, 0.093, 0.611): 1 Te at 1.85 Å, 2 Li at 1.92 Å
   O (0.176, 0.055, 0.169): 1 Te at 1.85 Å, 3 Li at 1.93–1.98 Å
   O (0.679, 0.257, 0.171): 1 Te at 1.86 Å, 3 Li at 1.92–1.98 Å

# Crystal structures of Li2ThN2 (±7 meV/atom)

a) P-3, 64.5 Å³ per formula unit, relative energy 0 meV/atom; a = 6.380 Å, c = 5.490 Å
   Li (0.313, 0.363, 0.409): 3 N at 2.02–2.32 Å
   Th (0.667, 0.333, 0.026): 6 N at 2.43–2.49 Å
   Th (0.000, 0.000, 0.000): 6 N at 2.48 Å
   N (0.669, 0.010, 0.773): 3 Li at 2.02–2.32 Å, 3 Th at 2.43–2.49 Å

b) P-3m1, 64.3 Å³ per formula unit, relative energy 2 meV/atom; a = 3.675 Å, c = 5.499 Å
   Li (0.333, 0.667, 0.405): 4 N at 2.02–2.33 Å
   Th (0.000, 0.000, 0.000): 6 N at 2.46 Å
   N (0.333, 0.667, 0.772): 4 Li at 2.02–2.33 Å, 3 Th at 2.46 Å

# Crystal structures of Li2Ti2V3O10 (±11 kJ/mol)

A) P1, 180.3 Å³ per formula unit, relative energy 5.0 kJ/mol
   Li: 4 to 5 O at 1.95–2.35 Å
   Ti: 6 O at 1.83–2.20 Å, 1 Ti at 2.81 Å, 1 V at 2.88–2.90 Å
   V: 6 O at 1.78–2.17 Å, 0 to 1 Ti at 2.88–2.90 Å
   O: 0 to 3 V at 1.78–2.17 Å, 1 to 2 Ti at 1.83–2.20 Å, 0 to 2 Li at 1.95–2.35 Å
B) P-1, 180.8 Å³ per formula unit, relative energy 1.4 kJ/mol
   Li: 5 O at 1.93–2.42 Å
   Ti: 6 O at 1.79–2.26 Å, 1 Ti at 2.81 Å, 0 to 1 V at 2.89 Å
   V: 6 O at 1.78–2.25 Å, 0 to 1 Ti at 2.89 Å
   O: 0 to 3 V at 1.78–2.25 Å, 1 to 2 Ti at 1.79–2.26 Å, 0 to 2 Li at 1.93–2.42 Å
C) P-1, 180.9 Å³ per formula unit, relative energy 0.0 kJ/mol
   Li: 5 O at 1.95–2.41 Å
   Ti: 6 O at 1.79–2.26 Å, 1 Ti at 2.81 Å, 0 to 1 V at 2.88 Å
   V: 6 O at 1.76–2.22 Å, 0 to 1 Ti at 2.88 Å
   O: 0 to 3 V at 1.76–2.22 Å, 1 to 2 Ti at 1.79–2.26 Å, 0 to 2 Li at 1.95–2.41 Å
D) P-1, 180.9 Å³ per formula unit, relative energy 6.6 kJ/mol
   Li: 5 O at 1.93–2.46 Å
   Ti: 6 O at 1.81–2.22 Å, 1 Ti at 2.81–2.83 Å, 0 to 1 V at 2.89 Å
   V: 6 O at 1.76–2.15 Å, 0 to 1 Ti at 2.89 Å
   O: 1 to 2 Ti at 1.81–2.22 Å, 0 to 3 V at 1.76–2.15 Å, 0 to 2 Li at 1.93–2.46 Å

# Crystal structures of Li2Ti2VO6 (±1.7 kcal/mol)

a) Cmce, 114.3 Å³ per formula unit, energy above the lowest 10.1 kcal/mol; a = 8.869 Å, b = 5.058 Å, c = 10.191 Å
   Li: 4 O at 1.98–2.07 Å
   Ti: 6 O at 1.92–2.00 Å, 1 Ti at 2.85 Å
   V: 6 O at 2.06–2.13 Å
   O: 2 Ti at 1.92–2.00 Å, 1 V at 2.06–2.13 Å, 0 to 2 Li at 1.98–2.07 Å

b) P-1, 107.9 Å³ per formula unit, energy above the lowest 0.0 kcal/mol; a = 6.577 Å, b = 6.627 Å, c = 8.327 Å, α = 70.8 °, β = 70.8 °, γ = 82.9 °
   Li: 6 O at 2.06–2.21 Å
   Ti: 6 O at 1.87–2.11 Å, 1 to 2 V at 2.71–2.88 Å
   V: 6 O at 2.04–2.10 Å, 3 to 4 Ti at 2.71–2.88 Å, 1 to 2 V at 2.84 Å
   O: 1 to 3 Ti at 1.87–2.11 Å, 0 to 2 V at 2.04–2.10 Å, 2 Li at 2.06–2.21 Å